# Relaxed crystal structures (calculated, from a machine-learned potential, ±1.2 kcal/mol per atom)

### MnPd3
Space group I4/mmm (No. 139), 16 atoms in the conventional cell
Cell: a = 3.889 Å, c = 15.448 Å
Mn ×4 at 0.5000 0.5000 0.6243
Pd ×4 at 0.5000 0.5000 0.8748
Pd ×4 at 0.0000 0.5000 0.5000
Pd ×4 at 0.0000 0.5000 0.7500
Volume 58.4 Å³ per formula unit, formation energy -34 kcal/mol
Same arrangement of atoms: Pd3Tl, MgPd3, Pd3In

### MnPd3
Space group R-3m (No. 166), 12 atoms in the conventional cell
Cell: a = 2.795 Å, c = 25.966 Å
Mn ×3 at 0.0000 0.0000 0.0000
Pd ×6 at 0.3333 0.6667 0.9204
Pd ×3 at 0.6667 0.3333 0.8333
Volume 58.6 Å³ per formula unit, formation energy -20 kcal/mol
Same arrangement of atoms: CoPt3, MgPd3, Pd3In, MnAu3